Mixtures of solids and their lowest-energy products at 0 K (calculated, from a machine-learned potential)

ThSe2 + Re: no products of lower energy found
SmBr3 + BeBr2: no products of lower energy found
Lu2Te3 + CaTe: no products of lower energy found
Er2Te3 + K2Te -> 2 KErTe2   -29 ± 6 kcal/mol
NdI3 + TcI4: no products of lower energy found
BI3 + 3 Ag -> B + 3 AgI   -35 ± 3 kcal/mol
LuF3 + FeF3: no products of lower energy found
TiI4 + NdI3: no products of lower energy found
FeBr3 + GeBr4: no products of lower energy found
3 US3 + 2 Bi -> Bi2S3 + 3 US2   -21 ± 30 kcal/mol